# Solid-state reactions, energies at 0 K (computed)

3 Li2O + Lu2Se3 → 3 Li2Se + Lu2O3   -354 ± 40 kJ/mol
3 K2Te + Be3N2 → 2 K3N + 3 BeTe   1679 ± 50 kJ/mol

---

3 CsCl + GaI3 -> 3 CsI + GaCl3
Formation energies (kJ/mol): CsCl -443.9; GaI3 -224.8; CsI -348.2; GaCl3 -522.1.
ΔE = 3×(-348.2) + 1×(-522.1) − 3×(-443.9) − 1×(-224.8) ≈ -10 ± 7 kJ/mol

3 CdF2 + La2Se3 -> 3 CdSe + 2 LaF3
Formation energies (kJ/mol): CdF2 -705.4; La2Se3 -1111.0; CdSe -145.3; LaF3 -1724.6.
ΔE = 3×(-145.3) + 2×(-1724.6) − 3×(-705.4) − 1×(-1111.0) ≈ -658 ± 40 kJ/mol

2 GaN + Lu2O3 -> Ga2O3 + 2 LuN
Formation energies (kJ/mol): GaN -131.9; Lu2O3 -1917.4; Ga2O3 -1098.8; LuN -386.6.
ΔE = 1×(-1098.8) + 2×(-386.6) − 2×(-131.9) − 1×(-1917.4) ≈ 309 ± 30 kJ/mol

ZrBr4 + HfCl4 -> ZrCl4 + HfBr4
Formation energies (kJ/mol): ZrBr4 -697; HfCl4 -1003; ZrCl4 -988; HfBr4 -709.
ΔE = 1×(-988) + 1×(-709) − 1×(-697) − 1×(-1003) = 3 ± 7 kJ/mol

3 RbCl + GaBr3 -> 3 RbBr + GaCl3
Formation energies (kJ/mol): RbCl -436.05; GaBr3 -373.38; RbBr -388.57; GaCl3 -522.07.
ΔE = 3×(-388.57) + 1×(-522.07) − 3×(-436.05) − 1×(-373.38) ≈ -6 ± 7 kJ/mol

2 ScI3 + Y2S3 -> Sc2S3 + 2 YI3
Formation energies (kJ/mol): ScI3 -501; Y2S3 -1175; Sc2S3 -1068; YI3 -631.
ΔE = 1×(-1068) + 2×(-631) − 2×(-501) − 1×(-1175) = -153 ± 30 kJ/mol

BeSe + ZnCl2 -> BeCl2 + ZnSe
Formation energies (kJ/mol): BeSe -203; ZnCl2 -420; BeCl2 -501; ZnSe -178.
ΔE = 1×(-501) + 1×(-178) − 1×(-203) − 1×(-420) = -56 ± 14 kJ/mol

Rb2S + BeBr2 -> 2 RbBr + BeS
Formation energies (kJ/mol): Rb2S -350.8; BeBr2 -354.3; RbBr -388.6; BeS -257.7.
ΔE = 2×(-388.6) + 1×(-257.7) − 1×(-350.8) − 1×(-354.3) ≈ -330 ± 13 kJ/mol

3 MgO + 2 NdI3 -> 3 MgI2 + Nd2O3
Formation energies (kJ/mol): MgO -603.7; NdI3 -593.9; MgI2 -367.5; Nd2O3 -1806.6.
ΔE = 3×(-367.5) + 1×(-1806.6) − 3×(-603.7) − 2×(-593.9) ≈ 90 ± 20 kJ/mol

6 KI + Y2O3 -> 3 K2O + 2 YI3
Formation energies (kJ/mol): KI -328.7; Y2O3 -1923.9; K2O -350.1; YI3 -631.4.
ΔE = 3×(-350.1) + 2×(-631.4) − 6×(-328.7) − 1×(-1923.9) ≈ 1583 ± 30 kJ/mol

---

2 RbF + Cs2O -> Rb2O + 2 CsF   0.21 ± 0.12 eV
2 Sc2S3 + 3 ZrTe2 -> 2 Sc2Te3 + 3 ZrS2   1.39 ± 0.6 eV

---

ZnO + CdI2 ⟶ ZnI2 + CdO   20 ± 1.9 kcal/mol
3 NaI + YF3 ⟶ 3 NaF + YI3   58 ± 1.7 kcal/mol
Al2Se3 + Nd2S3 ⟶ Al2S3 + Nd2Se3   -6 ± 7 kcal/mol